Crystal structures (computed, from a machine-learned potential, ±0.03 eV per atom)

LiGe2P3O12
Space group R-3c (No. 167), 108 atoms in the conventional cell
Cell: a = 8.263 Å, c = 20.283 Å
Li ×6 at 0.3333 0.6667 0.1667; neighbours 6 O at 2.18 Å
Ge ×12 at 0.3333 0.6667 0.0264; neighbours 6 O at 1.83–1.86 Å
P ×18 at 0.2884 0.2884 0.2500; neighbours 4 O at 1.51–1.53 Å
O ×36 at 0.1938 0.1819 0.3123; neighbours 1 P at 1.51 Å, 1 Ge at 1.83 Å
O ×36 at 0.3580 0.8505 0.0855; neighbours 1 P at 1.53 Å, 1 Ge at 1.86 Å, 1 Li at 2.18 Å
Volume 199.9 Å³ per formula unit, formation energy -42.44 eV per formula unit
Same arrangement of atoms: LiZr2As3O12, LiZr2P3O12, LiTi2P3O12, NaGe2P3O12

---

LiPrGe4O12
Space group P1 (No. 1), 18 atoms in the conventional cell
Cell: a = 5.216 Å, b = 5.563 Å, c = 7.713 Å, α = 93.86 °, β = 92.47 °, γ = 98.83 °
Li ×1 at 0.3041 0.3393 0.0286; neighbours 5 O at 2.03–2.18 Å
Pr ×1 at 0.0722 0.1691 0.4790; neighbours 9 O at 2.16–3.20 Å
Ge ×1 at 0.9230 0.5754 0.1673; neighbours 4 O at 1.72–1.79 Å
Ge ×1 at 0.8492 0.5027 0.7613; neighbours 4 O at 1.71–1.79 Å
Ge ×1 at 0.4887 0.9041 0.2405; neighbours 5 O at 1.79–1.87 Å
Ge ×1 at 0.5373 0.9565 0.8232; neighbours 4 O at 1.72–1.78 Å
O ×1 at 0.0105 0.3017 0.2188; neighbours 1 Ge at 1.72 Å, 1 Li at 2.16 Å, 1 Pr at 2.21 Å
O ×1 at 0.7678 0.1782 0.7489; neighbours 2 Ge at 1.73–1.79 Å, 1 Pr at 2.67 Å
O ×1 at 0.2299 0.9699 0.7170; neighbours 1 O at 1.50 Å, 1 Ge at 1.78 Å, 1 Pr at 2.39 Å
O ×1 at 0.1495 0.8122 0.2756; neighbours 2 Ge at 1.77–1.80 Å, 1 Pr at 2.54 Å
O ×1 at 0.4767 0.1948 0.3733; neighbours 1 Ge at 1.87 Å, 2 Pr at 2.28–3.20 Å
O ×1 at 0.2692 0.2421 0.7511; neighbours 1 O at 1.50 Å, 1 Li at 2.17 Å, 1 Pr at 2.28 Å
O ×1 at 0.5860 0.6610 0.7758; neighbours 2 Ge at 1.72–1.74 Å
O ×1 at 0.5980 0.6207 0.1495; neighbours 2 Ge at 1.75–1.86 Å, 1 Li at 2.15 Å
O ×1 at 0.9982 0.5277 0.5683; neighbours 1 Ge at 1.71 Å, 1 Pr at 2.16 Å
O ×1 at 0.0414 0.5874 0.9536; neighbours 2 Ge at 1.75–1.79 Å, 1 Li at 2.18 Å
O ×1 at 0.7014 0.9069 0.4286; neighbours 1 Ge at 1.79 Å, 1 Pr at 2.24 Å
O ×1 at 0.4969 0.0505 0.0396; neighbours 2 Ge at 1.75–1.80 Å, 1 Li at 2.03 Å
Volume 220.3 Å³ per formula unit, formation energy -32.90 eV per formula unit

---

Li4SiGe3O10
Space group P1 (No. 1), 18 atoms in the conventional cell
Cell: a = 4.903 Å, b = 5.968 Å, c = 7.890 Å, α = 89.56 °, β = 72.12 °, γ = 89.93 °
Li ×1 at 0.6321 0.6493 0.8861; neighbours 4 O at 1.92–2.02 Å
Li ×1 at 0.5211 0.3511 0.1115; neighbours 4 O at 1.90–1.98 Å
Li ×1 at 0.1319 0.3558 0.8815; neighbours 4 O at 1.93–2.06 Å
Li ×1 at 0.0229 0.6487 0.1069; neighbours 4 O at 1.92–2.00 Å
Si ×1 at 0.2107 0.8441 0.7139; neighbours 4 O at 1.58–1.66 Å
Ge ×1 at 0.9314 0.1583 0.2860; neighbours 4 O at 1.69–1.78 Å
Ge ×1 at 0.7103 0.1542 0.7122; neighbours 4 O at 1.69–1.77 Å
Ge ×1 at 0.4280 0.8385 0.2941; neighbours 4 O at 1.69–1.78 Å
O ×1 at 0.5267 0.8938 0.7401; neighbours 1 Si at 1.65 Å, 1 Ge at 1.77 Å, 1 Li at 2.02 Å
O ×1 at 0.2959 0.1086 0.2641; neighbours 2 Ge at 1.77 Å, 1 Li at 1.98 Å
O ×1 at 0.0487 0.0918 0.7377; neighbours 1 Si at 1.66 Å, 1 Ge at 1.77 Å, 1 Li at 2.06 Å
O ×1 at 0.7956 0.8872 0.2652; neighbours 2 Ge at 1.77 Å, 1 Li at 2.00 Å
O ×1 at 0.0374 0.6683 0.8569; neighbours 1 Si at 1.58 Å, 3 Li at 1.93–1.95 Å
O ×1 at 0.9000 0.3405 0.1284; neighbours 1 Ge at 1.69 Å, 3 Li at 1.90–1.93 Å
O ×1 at 0.5313 0.3417 0.8655; neighbours 1 Ge at 1.69 Å, 3 Li at 1.92 Å
O ×1 at 0.3948 0.6558 0.1390; neighbours 1 Ge at 1.69 Å, 3 Li at 1.91–1.98 Å
O ×1 at 0.2534 0.7580 0.5126; neighbours 1 Si at 1.62 Å, 1 Ge at 1.74 Å
O ×1 at 0.7518 0.2545 0.4985; neighbours 2 Ge at 1.74 Å
Volume 219.7 Å³ per formula unit, formation energy -42.52 eV per formula unit